Relaxed crystal structures (calculated, from a machine-learned potential, ±0.05 eV/atom)

BaTaS3
Space group P6_3/mmc (No. 194), 10 atoms in the conventional cell
Cell: a = 6.826 Å, c = 5.671 Å
Ba ×2 at 0.3333 0.6667 0.7500; neighbours 12 S at 3.41 Å
Ta ×2 at 0.0000 0.0000 0.0000; neighbours 6 S at 2.47 Å, 2 Ta at 2.84 Å
S ×6 at 0.6569 0.8284 0.2500; neighbours 2 Ta at 2.47 Å, 4 Ba at 3.41 Å
Volume 114.4 Å³ per formula unit, formation energy -1.738 eV/atom
Same arrangement of atoms: BaCoO3, SrTiS3, BaNbS3

Mg3Fe2Si4O14
Space group C2/c (No. 15), 92 atoms in the conventional cell
Cell: a = 16.567 Å, b = 7.566 Å, c = 9.714 Å, β = 123.79 °
Mg ×8 at 0.6737 0.4040 0.8993; neighbours 5 O at 1.98–2.49 Å
Mg ×4 at 0.5000 0.8909 0.2500; neighbours 4 O at 1.98–2.10 Å
Fe ×4 at 0.5000 0.2973 0.2500; neighbours 6 O at 1.90–2.11 Å
Fe ×4 at 0.5000 0.5000 0.0000; neighbours 6 O at 1.87–2.24 Å
Si ×8 at 0.3169 0.2202 0.2910; neighbours 4 O at 1.61–1.62 Å
Si ×8 at 0.8802 0.6403 0.8966; neighbours 4 O at 1.60–1.65 Å
O ×8 at 0.5716 0.2713 0.6745; neighbours 1 Si at 1.65 Å, 2 Mg at 2.10–2.13 Å, 1 Fe at 2.24 Å
O ×8 at 0.4210 0.5377 0.5784; neighbours 2 Fe at 1.87–1.90 Å, 1 Mg at 1.98 Å
O ×8 at 0.5465 0.9132 0.9127; neighbours 1 Si at 1.60 Å, 1 Mg at 1.98 Å, 1 Fe at 2.07 Å
O ×8 at 0.6018 0.6452 0.6899; neighbours 1 Si at 1.62 Å, 2 Fe at 2.00–2.11 Å, 1 Mg at 2.49 Å
O ×8 at 0.2827 0.7839 0.3775; neighbours 2 Si at 1.62 Å
O ×8 at 0.6567 0.9776 0.7373; neighbours 2 Si at 1.62–1.64 Å
O ×8 at 0.1999 0.7097 0.0616; neighbours 1 Si at 1.61 Å, 2 Mg at 2.02–2.09 Å
Volume 253.0 Å³ per formula unit, formation energy -2.789 eV/atom

MgFe4As4S4
Space group P-1 (No. 2), 13 atoms in the conventional cell
Cell: a = 5.712 Å, b = 5.936 Å, c = 6.013 Å, α = 71.36 °, β = 89.75 °, γ = 89.67 °
Mg ×1 at 0.0000 0.5000 0.0000; neighbours 2 S at 2.31 Å, 2 As at 2.45 Å
Fe ×2 at 0.5040 0.7876 0.7089; neighbours 3 S at 2.25–2.29 Å, 3 As at 2.34–2.54 Å
Fe ×2 at 0.0039 0.2393 0.7631; neighbours 3 S at 2.20–2.47 Å, 3 As at 2.25–2.49 Å
As ×2 at 0.3925 0.6473 0.1401; neighbours 1 S at 2.40 Å, 3 Fe at 2.48–2.54 Å
As ×2 at 0.8486 0.3464 0.4012; neighbours 3 Fe at 2.25–2.49 Å, 1 Mg at 2.45 Å
S ×2 at 0.3596 0.1523 0.6631; neighbours 3 Fe at 2.22–2.28 Å, 1 As at 2.40 Å
S ×2 at 0.8607 0.8810 0.8260; neighbours 3 Fe at 2.20–2.47 Å, 1 Mg at 2.31 Å
Volume 193.2 Å³ per formula unit, formation energy -0.309 eV/atom

Pd2PbO4
Space group I4_1/a (No. 88), 28 atoms in the conventional cell, origin choice 2
Cell: a = 5.736 Å, c = 9.930 Å
Pd ×8 at 0.0000 0.0000 0.5000; neighbours 4 O at 2.00 Å
Pb ×4 at 0.0000 0.7500 0.8750; neighbours 8 O at 2.26–2.45 Å
O ×16 at 0.6882 0.5844 0.4248; neighbours 2 Pd at 2.00 Å, 2 Pb at 2.26–2.45 Å
Volume 81.7 Å³ per formula unit, formation energy -0.765 eV/atom
Same arrangement of atoms: MgCu2O4, CaAu2O4, Pd2LaO4, Pd2YO4

Li6V9P8O32
Space group P-1 (No. 2), 55 atoms in the conventional cell
Cell: a = 8.633 Å, b = 8.703 Å, c = 8.825 Å, α = 98.54 °, β = 101.76 °, γ = 109.68 °
Li ×2 at 0.1147 0.9781 0.3587; neighbours 4 O at 1.98–2.21 Å
Li ×2 at 0.2689 0.7239 0.0013; neighbours 4 O at 1.99–2.19 Å
Li ×2 at 0.7029 0.6641 0.6950; neighbours 4 O at 1.89–2.01 Å
V ×1 at 0.5000 0.0000 0.5000; neighbours 6 O at 2.12–2.28 Å
V ×2 at 0.7043 0.9411 0.2108; neighbours 6 O at 2.09–2.25 Å
V ×2 at 0.1145 0.5575 0.2946; neighbours 6 O at 2.08–2.22 Å
V ×1 at 0.0000 0.0000 0.0000; neighbours 4 O at 2.07–2.26 Å
V ×2 at 0.3038 0.5512 0.6805; neighbours 5 O at 2.05–2.16 Å
V ×1 at 0.5000 0.5000 0.0000; neighbours 6 O at 2.14–2.46 Å
P ×2 at 0.0198 0.7277 0.5884; neighbours 4 O at 1.52–1.56 Å
P ×2 at 0.6115 0.9083 0.8476; neighbours 4 O at 1.54 Å
P ×2 at 0.5093 0.7056 0.3375; neighbours 4 O at 1.51–1.56 Å
P ×2 at 0.8828 0.6568 0.0478; neighbours 4 O at 1.52–1.56 Å
O ×2 at 0.0394 0.8970 0.6825; neighbours 1 P at 1.52 Å, 1 Li at 1.99 Å, 1 V at 2.10 Å
O ×2 at 0.3141 0.9620 0.9917; neighbours 1 P at 1.54 Å, 1 Li at 1.99 Å, 1 V at 2.09 Å
O ×2 at 0.4888 0.9568 0.7289; neighbours 1 P at 1.54 Å, 2 V at 2.12–2.25 Å
O ×2 at 0.0665 0.6714 0.1092; neighbours 1 P at 1.52 Å, 1 V at 2.08 Å, 1 Li at 2.11 Å
O ×2 at 0.0706 0.7474 0.4355; neighbours 1 P at 1.52 Å, 1 V at 2.10 Å, 1 Li at 2.15 Å
O ×2 at 0.3629 0.7368 0.3923; neighbours 1 P at 1.53 Å, 2 V at 2.09–2.15 Å
O ×2 at 0.6697 0.8649 0.4308; neighbours 1 P at 1.56 Å, 2 V at 2.19–2.28 Å, 1 Li at 2.21 Å
O ×2 at 0.7676 0.9078 0.7880; neighbours 1 P at 1.54 Å, 2 Li at 1.98 Å, 1 V at 2.26 Å
O ×2 at 0.4908 0.7057 0.1589; neighbours 1 P at 1.55 Å, 2 V at 2.14–2.15 Å, 1 Li at 2.19 Å
O ×2 at 0.1193 0.6483 0.6973; neighbours 1 P at 1.55 Å, 2 V at 2.06–2.22 Å
O ×2 at 0.8679 0.8254 0.1099; neighbours 1 P at 1.55 Å, 2 V at 2.07–2.24 Å
O ×2 at 0.5127 0.7299 0.8648; neighbours 1 P at 1.55 Å, 2 V at 2.12–2.46 Å
O ×2 at 0.1698 0.3888 0.1336; neighbours 1 P at 1.52 Å, 1 Li at 1.89 Å, 1 V at 2.13 Å
O ×2 at 0.1678 0.4009 0.4517; neighbours 1 P at 1.56 Å, 1 Li at 2.01 Å, 2 V at 2.09–2.17 Å
O ×2 at 0.5151 0.5399 0.3623; neighbours 1 P at 1.51 Å, 1 Li at 2.01 Å, 1 V at 2.05 Å
O ×2 at 0.7543 0.5232 0.1083; neighbours 1 P at 1.56 Å, 2 V at 2.14–2.16 Å, 1 Li at 2.15 Å
Volume 594.1 Å³ per formula unit, formation energy -2.466 eV/atom

LiNiP2O7
Space group P2_1/c (No. 14), 44 atoms in the conventional cell
Cell: a = 6.661 Å, b = 7.731 Å, c = 9.248 Å, β = 111.41 °
Li ×4 at 0.8057 0.8723 0.9674; neighbours 5 O at 2.01–2.33 Å
Ni ×4 at 0.7251 0.2339 0.5026; neighbours 6 O at 1.83–2.20 Å
P ×4 at 0.0432 0.5414 0.2023; neighbours 4 O at 1.50–1.60 Å
P ×4 at 0.4583 0.4152 0.1995; neighbours 4 O at 1.50–1.61 Å
O ×4 at 0.0814 0.5946 0.3711; neighbours 1 P at 1.54 Å, 1 Ni at 1.92 Å, 2 Li at 2.22–2.33 Å
O ×4 at 0.1642 0.9394 0.3528; neighbours 1 P at 1.51 Å, 1 Ni at 1.85 Å
O ×4 at 0.0484 0.6890 0.0978; neighbours 1 P at 1.50 Å, 1 Ni at 2.07 Å, 1 Li at 2.16 Å
O ×4 at 0.2245 0.4017 0.2121; neighbours 2 P at 1.60 Å
O ×4 at 0.6186 0.0815 0.8684; neighbours 1 P at 1.54 Å, 1 Ni at 1.85 Å, 1 Li at 2.04 Å
O ×4 at 0.4708 0.2362 0.6017; neighbours 1 P at 1.50 Å, 1 Li at 2.01 Å, 1 Ni at 2.20 Å
O ×4 at 0.4736 0.9070 0.6359; neighbours 1 P at 1.51 Å, 1 Ni at 1.83 Å
Volume 110.9 Å³ per formula unit, formation energy -2.155 eV/atom

HoMoClO4
Space group C2/m (No. 12), 28 atoms in the conventional cell
Cell: a = 10.152 Å, b = 7.214 Å, c = 6.795 Å, β = 107.04 °
Ho ×4 at 0.7208 0.5000 0.1105; neighbours 6 O at 2.27–2.56 Å, 2 Cl at 2.68–2.72 Å
Mo ×4 at 0.1374 0.5000 0.2685; neighbours 4 O at 1.74–1.79 Å
Cl ×4 at 0.5099 0.5000 0.7631; neighbours 2 Ho at 2.68–2.72 Å
O ×4 at 0.0423 0.5000 0.7979; neighbours 1 Mo at 1.75 Å, 1 Ho at 2.30 Å
O ×4 at 0.2053 0.5000 0.5346; neighbours 1 Mo at 1.74 Å, 1 Ho at 2.31 Å
O ×8 at 0.1996 0.6898 0.1520; neighbours 1 Mo at 1.79 Å, 2 Ho at 2.27–2.56 Å
Volume 118.9 Å³ per formula unit, formation energy -2.668 eV/atom

ZrTiCr4
Space group F-43m (No. 216), 24 atoms in the conventional cell
Cell: a = 7.048 Å
Zr ×4 at 0.2500 0.2500 0.2500; neighbours 12 Cr at 2.92 Å, 4 Ti at 3.05 Å
Ti ×4 at 0.5000 0.5000 0.5000; neighbours 12 Cr at 2.92 Å, 4 Zr at 3.05 Å
Cr ×16 at 0.6252 0.1252 0.3748; neighbours 6 Cr at 2.49 Å, 3 Ti at 2.92 Å, 3 Zr at 2.92 Å
Volume 87.5 Å³ per formula unit, formation energy -0.066 eV/atom
Same arrangement of atoms: HfW4Al, SmUAl4, TmNi4In, GdCu4In